# Crystal structure (computed, ±0.9 kcal/mol per atom)

### U2TeO2
Space group I4/mmm (No. 139), 10 atoms in the conventional cell
Cell: a = 3.977 Å, c = 12.442 Å
U ×4; neighbours 4 O at 2.34 Å, 4 Te at 3.38 Å
Te ×2; neighbours 8 U at 3.38 Å
O ×4; neighbours 4 U at 2.34 Å
Volume 98.4 Å³ per formula unit, formation energy −312 kcal/mol